Relaxed crystal structure (calculated, ±0.03 eV/atom)

Mg2CdCl6O12
Space group P1 (No. 1), 42 atoms in the conventional cell
Cell: a = 8.530 Å, b = 9.902 Å, c = 10.145 Å, α = 102.19 °, β = 97.58 °, γ = 104.96 °
Mg ×1 at 0.4073 0.6769 0.1700; neighbours 6 O at 2.00–2.45 Å
Mg ×1 at 0.8101 0.3433 0.7945; neighbours 6 O at 2.00–2.25 Å, 1 Cl at 3.00 Å
Mg ×1 at 0.9856 0.7428 0.0638; neighbours 4 O at 1.97–2.05 Å, 2 Cl at 2.52–2.85 Å
Mg ×1 at 0.6335 0.7924 0.9533; neighbours 6 O at 1.98–2.57 Å
Cd ×1 at 0.3568 0.5609 0.4134; neighbours 3 O at 2.23–2.34 Å, 3 Cl at 2.35–2.96 Å
Cd ×1 at 0.7838 0.9207 0.6680; neighbours 3 O at 2.23–2.39 Å, 2 Cl at 2.40–2.76 Å
Cl ×1 at 0.0239 0.2681 0.0397; neighbours 1 O at 1.56 Å
Cl ×1 at 0.0091 0.5720 0.6403; neighbours 1 O at 1.58 Å
Cl ×1 at 0.9630 0.1934 0.5804; neighbours 1 O at 1.70 Å, 1 Mg at 3.00 Å
Cl ×1 at 0.4065 0.4546 0.9071; neighbours 1 O at 1.67 Å
Cl ×1 at 0.5456 0.9328 0.4621; neighbours 1 O at 1.66 Å, 1 Cd at 2.76 Å
Cl ×1 at 0.6980 0.6361 0.3605; neighbours 1 O at 1.70 Å, 1 Cd at 2.96 Å
Cl ×1 at 0.2367 0.3419 0.4668; neighbours 1 Cd at 2.35 Å
Cl ×1 at 0.4425 0.2113 0.6350; neighbours 1 O at 1.57 Å
Cl ×1 at 0.3826 0.7407 0.6822; neighbours 1 O at 1.67 Å, 1 Cd at 2.87 Å
Cl ×1 at 0.9926 0.8346 0.5720; neighbours 1 Cd at 2.40 Å
Cl ×1 at 0.0253 0.5917 0.2297; neighbours 1 O at 1.67 Å, 1 Mg at 2.52 Å
Cl ×1 at 0.8781 0.9581 0.2308; neighbours 1 O at 1.70 Å, 1 Mg at 2.85 Å
O ×1 at 0.1926 0.5411 0.2024; neighbours 1 Cl at 1.67 Å, 1 Mg at 2.08 Å, 1 Cd at 2.34 Å
O ×1 at 0.2918 0.0294 0.8374; neighbours 1 O at 1.20 Å
O ×1 at 0.2362 0.7788 0.0880; neighbours 1 O at 1.36 Å, 2 Mg at 2.05–2.15 Å
O ×1 at 0.5592 0.2252 0.7735; neighbours 1 Cl at 1.57 Å, 1 Mg at 2.12 Å
O ×1 at 0.6770 0.2963 0.3923; neighbours 1 O at 1.21 Å
O ×1 at 0.6855 0.4930 0.7154; neighbours 1 O at 1.29 Å, 1 Mg at 2.25 Å
O ×1 at 0.4104 0.7791 0.3679; neighbours 1 Cl at 1.66 Å, 1 Mg at 2.04 Å, 1 Cd at 2.25 Å
O ×1 at 0.4587 0.6316 0.9816; neighbours 1 Cl at 1.67 Å, 2 Mg at 1.98–2.00 Å
O ×1 at 0.5129 0.5441 0.2540; neighbours 1 Cl at 1.70 Å, 1 Mg at 2.04 Å, 1 Cd at 2.23 Å
O ×1 at 0.0224 0.4644 0.7340; neighbours 1 Cl at 1.58 Å, 1 Mg at 2.14 Å
O ×1 at 0.8547 0.2881 0.9812; neighbours 1 Cl at 1.56 Å, 1 Mg at 2.09 Å
O ×1 at 0.8245 0.1555 0.6835; neighbours 1 Cl at 1.70 Å, 1 Mg at 2.00 Å, 1 Cd at 2.23 Å
O ×1 at 0.7903 0.7923 0.1201; neighbours 1 Cl at 1.70 Å, 2 Mg at 1.97–2.01 Å
O ×1 at 0.9985 0.8790 0.9359; neighbours 1 O at 1.32 Å, 1 Mg at 2.05 Å
O ×1 at 0.8470 0.5544 0.9226; neighbours 1 O at 1.42 Å, 2 Mg at 2.05–2.14 Å
O ×1 at 0.5802 0.8126 0.7626; neighbours 1 Cl at 1.67 Å, 1 Mg at 1.99 Å, 1 Cd at 2.24 Å
O ×1 at 0.3307 0.1877 0.1633; neighbours 1 O at 1.21 Å
O ×1 at 0.4914 0.8928 0.0840; neighbours 1 O at 1.32 Å, 2 Mg at 2.17–2.45 Å
O ×1 at 0.3196 0.1066 0.2375; neighbours 1 O at 1.21 Å
O ×1 at 0.2143 0.1156 0.8418; neighbours 1 O at 1.20 Å
O ×1 at 0.3346 0.8720 0.0307; neighbours 2 O at 1.32–1.36 Å
O ×1 at 0.8581 0.9078 0.8999; neighbours 1 O at 1.32 Å, 1 Mg at 2.16 Å, 1 Cd at 2.39 Å
O ×1 at 0.7446 0.2837 0.2952; neighbours 1 O at 1.21 Å
O ×1 at 0.7469 0.5969 0.8257; neighbours 2 O at 1.29–1.42 Å, 1 Mg at 2.57 Å
Volume 396.7 Å³ per formula unit, formation energy -0.527 eV/atom